Crystal structures (computed, ±5 kJ/mol per atom)

Tb4Al
Space group Fd-3m (No. 227), 40 atoms in the conventional cell
Cell: a = 11.033 Å
Tb ×32; neighbours 1 Al at 2.75 Å, 12 Tb at 3.31–4.49 Å
Al ×8; neighbours 4 Tb at 2.75 Å
Volume 167.9 Å³ per formula unit, formation energy 241 kJ/mol
Same arrangement of atoms: Lu4Ni, Sc4Ni, Tm4Ni, BeAg4

TbAl3
Space group Pm-3m (No. 221), 4 atoms in the conventional cell
Cell: a = 4.233 Å
Tb ×1; neighbours 12 Al at 2.99 Å, 6 Tb at 4.23 Å
Al ×3; neighbours 8 Al at 2.99 Å, 4 Tb at 2.99 Å
Volume 75.9 Å³ per formula unit, formation energy -186 kJ/mol
Same arrangement of atoms: EuPb3, PmRh3, PrDy3, PuRh3

Tb6V4Al43
Space group P6_3/mcm (No. 193), 106 atoms in the conventional cell
Cell: a = 10.913 Å, c = 17.646 Å
Tb ×12; neighbours 15 Al at 3.05–3.44 Å, 1 Tb at 3.44 Å, 1 V at 3.51 Å
Al ×12; neighbours 1 V at 2.66 Å, 7 Al at 2.74–2.82 Å, 2 Tb at 3.05 Å
Al ×12; neighbours 2 V at 2.66 Å, 9 Al at 2.71–2.96 Å, 1 Tb at 3.44 Å
Al ×12; neighbours 6 Al at 2.72–2.82 Å, 4 Tb at 3.08–3.36 Å
Al ×6; neighbours 2 V at 2.53 Å, 10 Al at 2.76–2.90 Å
Al ×8; neighbours 9 Al at 2.70–2.82 Å, 3 Tb at 3.21 Å
Al ×12; neighbours 9 Al at 2.72–2.95 Å, 1 V at 2.81 Å, 2 Tb at 3.24 Å
Al ×24; neighbours 1 V at 2.68 Å, 8 Al at 2.70–3.02 Å, 2 Tb at 3.05–3.30 Å
V ×2; neighbours 12 Al at 2.66–2.81 Å
V ×6; neighbours 10 Al at 2.53–2.68 Å, 2 Tb at 3.51 Å
Volume 909.9 Å³ per formula unit, formation energy -1739 kJ/mol
Same arrangement of atoms: Ho6Cr4Al43, Er6Cr4Al43, Tm6Cr4Al43, Tm6Mn4Al43

---

Crystal structure (±0.05 eV per atom)

Tb6V8Al39
Space group P6_3/mcm (No. 193), 106 atoms in the conventional cell
Cell: a = 10.962 Å, c = 17.403 Å
Tb ×12 at 0.0000 0.4666 0.0984; neighbours 13 Al at 3.00–3.46 Å, 3 V at 3.24–3.45 Å, 1 Tb at 3.50 Å
Al ×12 at 0.6025 0.4513 0.2500; neighbours 3 V at 2.70 Å, 5 Al at 2.74–2.87 Å, 2 Tb at 3.00 Å
Al ×12 at 0.0000 0.8475 0.6175; neighbours 2 V at 2.61–2.64 Å, 9 Al at 2.73–2.89 Å, 1 Tb at 3.46 Å
Al ×12 at 0.5017 0.2509 0.0000; neighbours 6 Al at 2.71–3.02 Å, 2 V at 2.78 Å, 4 Tb at 3.10–3.40 Å
Al ×6 at 0.0000 0.8480 0.2500; neighbours 2 V at 2.51 Å, 10 Al at 2.81–2.89 Å
Al ×12 at 0.0000 0.7489 0.0282; neighbours 9 Al at 2.76–2.92 Å, 1 V at 2.80 Å, 2 Tb at 3.23–3.33 Å
Al ×24 at 0.3961 0.2343 0.1618; neighbours 2 V at 2.65–2.71 Å, 6 Al at 2.73–3.02 Å, 2 Tb at 3.05–3.22 Å
V ×8 at 0.6667 0.3333 0.1319; neighbours 9 Al at 2.65–2.78 Å, 3 Tb at 3.24 Å
V ×2 at 0.0000 0.0000 0.0000; neighbours 12 Al at 2.64–2.80 Å
V ×6 at 0.0000 0.2634 0.2500; neighbours 10 Al at 2.51–2.71 Å, 2 Tb at 3.45 Å
Volume 905.6 Å³ per formula unit, formation energy -17.94 eV per formula unit